Relaxed crystal structures (calculated, machine-learned potential, ±0.03 eV per atom)

Na2MnP2O7
Space group P-1 (No. 2), 24 atoms in the conventional cell
Cell: a = 5.675 Å, b = 7.074 Å, c = 8.454 Å, α = 80.64 °, β = 74.68 °, γ = 76.74 °
Na ×2 at 0.5870 0.3899 0.1753
Na ×2 at 0.7825 0.8719 0.9066
Mn ×2 at 0.8131 0.2204 0.5189
P ×2 at 0.0673 0.5303 0.2204
P ×2 at 0.7328 0.9049 0.2844
O ×2 at 0.9213 0.9753 0.3531
O ×2 at 0.7619 0.5423 0.9350
O ×2 at 0.9038 0.7395 0.1672
O ×2 at 0.8873 0.3939 0.2999
O ×2 at 0.7877 0.4323 0.6654
O ×2 at 0.3774 0.9442 0.8381
O ×2 at 0.5502 0.8107 0.4181
Volume 158.3 Å³ per formula unit, formation energy −30.12 eV per formula unit

---

Na2Mn3P3O12
Space group P-1 (No. 2), 40 atoms in the conventional cell
Cell: a = 6.641 Å, b = 8.601 Å, c = 8.624 Å, α = 91.92 °, β = 107.18 °, γ = 107.53 °
Na ×2 at 0.2441 0.0189 0.9807
Na ×1 at 0.0000 0.5000 0.5000
Na ×1 at 0.5000 0.5000 0.5000
Mn ×2 at 0.2564 0.7344 0.2725
Mn ×2 at 0.3594 0.6159 0.9388
Mn ×2 at 0.1418 0.0653 0.3790
P ×2 at 0.1222 0.3477 0.1204
P ×2 at 0.3744 0.8697 0.6627
P ×2 at 0.2533 0.2927 0.7205
O ×2 at 0.2581 0.4740 0.7418
O ×2 at 0.2679 0.2699 0.5501
O ×2 at 0.3088 0.4175 0.0404
O ×2 at 0.1876 0.9451 0.6157
O ×2 at 0.1058 0.6719 0.0073
O ×2 at 0.3996 0.9966 0.3157
O ×2 at 0.4595 0.2612 0.8417
O ×2 at 0.0395 0.1822 0.7452
O ×2 at 0.1704 0.4686 0.2705
O ×2 at 0.3295 0.7270 0.5336
O ×2 at 0.1228 0.1761 0.1588
O ×2 at 0.3948 0.8137 0.8361
Volume 222.3 Å³ per formula unit, formation energy −50.09 eV per formula unit